# Crystal structures of In3B (computed, ±7 meV/atom)

A) Fm-3m, 84.8 Å³ per formula unit, energy above the lowest 394 meV/atom
   In: 10 In at 3.02–3.49 Å
   In: 8 In at 3.02 Å
B) Cm, 85.5 Å³ per formula unit, energy above the lowest 0 meV/atom
   In: 2 B at 2.29 Å, 7 In at 3.13–3.34 Å
   In: 2 B at 2.30–2.36 Å, 7 In at 3.13–3.41 Å
   In: 1 B at 2.76 Å, 8 In at 3.15–3.41 Å
   B: 5 In at 2.29–2.76 Å